## Crystal structures (computed, machine-learned potential, ±0.7 kcal/mol per atom)

### ScO
Space group Fm-3m (No. 225), 8 atoms in the conventional cell
Cell: a = 4.425 Å
Sc ×4 at 0.0000 0.0000 0.0000; neighbours 6 O at 2.21 Å
O ×4 at 0.0000 0.5000 0.0000; neighbours 6 Sc at 2.21 Å
Volume 21.7 Å³ per formula unit, formation energy -145 kcal/mol
Same arrangement of atoms: FeN, NaI, KI, TmN

### ScO2
Space group Pnnm (No. 58), 6 atoms in the conventional cell
Cell: a = 4.234 Å, b = 5.013 Å, c = 3.257 Å
Sc ×2 at 0.0000 0.5000 0.5000; neighbours 6 O at 2.09–2.12 Å
O ×4 at 0.7865 0.8766 0.5000; neighbours 3 Sc at 2.09–2.12 Å
Volume 34.6 Å³ per formula unit, formation energy -197 kcal/mol

### Sc2O3
Space group Pna2_1 (No. 33), 40 atoms in the conventional cell
Cell: a = 5.403 Å, b = 9.147 Å, c = 9.891 Å
Sc ×4 at 0.6838 0.1608 0.8687; neighbours 6 O at 2.02–2.15 Å
Sc ×4 at 0.6993 0.8585 0.0613; neighbours 4 O at 1.96–2.00 Å
Sc ×4 at 0.6800 0.5320 0.8621; neighbours 6 O at 2.00–2.43 Å
Sc ×4 at 0.6897 0.8449 0.6439; neighbours 6 O at 2.02–2.45 Å
O ×4 at 0.4787 0.0174 0.9936; neighbours 4 Sc at 2.00–2.15 Å
O ×4 at 0.5120 0.3282 0.9898; neighbours 5 Sc at 2.14–2.45 Å
O ×4 at 0.5440 0.6753 0.0045; neighbours 3 Sc at 1.96–2.06 Å
O ×4 at 0.6534 0.1649 0.2302; neighbours 3 Sc at 2.00–2.04 Å
O ×4 at 0.6567 0.4916 0.2715; neighbours 3 Sc at 2.02–2.04 Å
O ×4 at 0.6594 0.8393 0.2619; neighbours 4 Sc at 2.00–2.20 Å
Volume 61.1 Å³ per formula unit, formation energy -447 kcal/mol

### Sc20O19
Space group I4/m (No. 87), 78 atoms in the conventional cell
Cell: a = 9.916 Å, c = 8.854 Å
Sc ×16 at 0.9018 0.7060 0.2522; neighbours 6 O at 2.17–2.26 Å
Sc ×8 at 0.1963 0.0999 0.5000; neighbours 5 O at 2.25–2.28 Å
Sc ×8 at 0.3035 0.3988 0.5000; neighbours 6 O at 2.18–2.24 Å
Sc ×4 at 0.0000 0.0000 0.2536; neighbours 5 O at 2.25–2.29 Å
Sc ×4 at 0.5000 0.0000 0.5000; neighbours 6 O at 2.17–2.21 Å
O ×8 at 0.6981 0.0981 0.0000; neighbours 6 Sc at 2.19–2.26 Å
O ×16 at 0.8977 0.2065 0.2463; neighbours 6 Sc at 2.17–2.29 Å
O ×8 at 0.3066 0.8985 0.5000; neighbours 6 Sc at 2.17–2.28 Å
O ×4 at 0.0000 0.5000 0.2500; neighbours 6 Sc at 2.21–2.26 Å
O ×2 at 0.5000 0.5000 0.5000; neighbours 6 Sc at 2.19–2.25 Å
Volume 435.3 Å³ per formula unit, formation energy -2754 kcal/mol

### ScO2
Space group P-1 (No. 2), 6 atoms in the conventional cell
Cell: a = 3.271 Å, b = 4.017 Å, c = 5.592 Å, α = 71.15 °, β = 79.89 °, γ = 89.58 °
Sc ×2 at 0.2930 0.3300 0.3162; neighbours 7 O at 2.07–2.27 Å
O ×2 at 0.7246 0.2240 0.5644; neighbours 4 Sc at 2.07–2.10 Å
O ×2 at 0.8839 0.3235 0.0351; neighbours 1 O at 1.51 Å, 3 Sc at 2.18–2.27 Å
Volume 34.2 Å³ per formula unit, formation energy -222 kcal/mol

### Sc2O3
Space group Ia-3 (No. 206), 80 atoms in the conventional cell
Cell: a = 9.812 Å
Sc ×8 at 0.7500 0.7500 0.7500; neighbours 6 O at 2.11 Å
Sc ×24 at 0.0000 0.2500 0.9642; neighbours 6 O at 2.08–2.15 Å
O ×48 at 0.1547 0.3814 0.3913; neighbours 4 Sc at 2.08–2.15 Å
Volume 59.0 Å³ per formula unit, formation energy -459 kcal/mol
Same arrangement of atoms: Lu2O3, In2O3, Zn3N2, Lu2N3